Lowest-energy products of mixtures of solids, 0 K (calculated)

Dy2O3 + Ti: no products of lower energy found

YI3 + AsI3: no products of lower energy found

FeF3 + Ir: no products of lower energy found

HfSe2 + 4 Pt = HfPt3 + PtSe2
Formation energies (kcal/mol): HfSe2 -106; Pt 0; HfPt3 -102; PtSe2 -27.
ΔE = 1×(-102) + 1×(-27) − 1×(-106) − 4×(0) = -23 ± 6 kcal/mol

2 FeS + Pt = FePt + FeS2
Formation energies (kcal/mol): FeS -21; Pt 0; FePt -13; FeS2 -40.
ΔE = 1×(-13) + 1×(-40) − 2×(-21) − 1×(0) = -11 ± 4 kcal/mol

TiO2 + Pd: no products of lower energy found

2 CrI3 + 3 CsI = Cs3Cr2I9
Formation energies (kcal/mol): CrI3 -54.2; CsI -83.2; Cs3Cr2I9 -367.7.
ΔE = 1×(-367.7) − 2×(-54.2) − 3×(-83.2) ≈ -10 ± 2 kcal/mol

La2O3 + MnO: no products of lower energy found

SnCl2 + RbCl = RbSnCl3
Formation energies (kcal/mol): SnCl2 -80; RbCl -104; RbSnCl3 -186.
ΔE = 1×(-186) − 1×(-80) − 1×(-104) = -2 ± 0.8 kcal/mol

Lu2Te3 + EuTe: no products of lower energy found